# Crystal structures (calculated, machine-learned potential, ±0.05 eV/atom)

HoFe2SiC
Space group Cmcm (No. 63), 20 atoms in the conventional cell
Cell: a = 3.700 Å, b = 10.465 Å, c = 6.755 Å
Ho ×4 at 0.0000 0.4519 0.2500; neighbours 4 C at 2.55 Å, 3 Si at 2.93–2.95 Å, 10 Fe at 3.06–3.25 Å, 4 Ho at 3.52–3.70 Å
Fe ×8 at 0.0000 0.1660 0.0616; neighbours 1 C at 1.79 Å, 3 Si at 2.35 Å, 3 Fe at 2.54–2.68 Å, 5 Ho at 3.06–3.25 Å
Si ×4 at 0.5000 0.2319 0.2500; neighbours 6 Fe at 2.35 Å, 3 Ho at 2.93–2.95 Å
C ×4 at 0.0000 0.0000 0.0000; neighbours 2 Fe at 1.79 Å, 4 Ho at 2.55 Å
Volume 65.4 Å³ per formula unit, formation energy -0.501 eV/atom

MnInFeC9O9
Space group I4_1/a (No. 88), 336 atoms in the conventional cell, origin choice 2
Cell: a = 13.104 Å, c = 29.578 Å
Mn ×16 at 0.8092 0.1511 0.0298; neighbours 5 C at 1.83–1.87 Å, 1 In at 2.64 Å
In ×16 at 0.0453 0.8648 0.2186; neighbours 1 Mn at 2.64 Å, 2 Fe at 2.66 Å, 1 In at 3.23 Å
Fe ×8 at 0.0000 0.2500 0.3973; neighbours 4 C at 1.80 Å, 2 In at 2.66 Å
Fe ×8 at 0.0000 0.7500 0.2900; neighbours 4 C at 1.79–1.81 Å, 2 In at 2.66 Å
C ×16 at 0.8270 0.2465 0.0753; neighbours 1 O at 1.14 Å, 1 Mn at 1.85 Å
C ×16 at 0.3721 0.7922 0.3405; neighbours 1 O at 1.15 Å, 1 Fe at 1.80 Å
C ×16 at 0.7774 0.5536 0.0134; neighbours 1 O at 1.14 Å, 1 Mn at 1.86 Å
C ×16 at 0.0537 0.8728 0.4712; neighbours 1 O at 1.16 Å, 1 Fe at 1.79 Å
C ×16 at 0.9687 0.6504 0.1079; neighbours 1 O at 1.15 Å, 1 Fe at 1.80 Å
C ×16 at 0.2732 0.0570 0.4255; neighbours 1 O at 1.14 Å, 1 Mn at 1.87 Å
C ×16 at 0.9581 0.6515 0.3284; neighbours 1 O at 1.15 Å, 1 Fe at 1.81 Å
C ×16 at 0.3691 0.3053 0.2778; neighbours 1 O at 1.14 Å, 1 Mn at 1.83 Å
C ×16 at 0.9996 0.0655 0.2640; neighbours 1 O at 1.14 Å, 1 Mn at 1.84 Å
O ×16 at 0.4701 0.3991 0.4736; neighbours 1 C at 1.14 Å
O ×16 at 0.5898 0.9523 0.0234; neighbours 1 C at 1.16 Å
O ×16 at 0.8396 0.3029 0.1043; neighbours 1 C at 1.14 Å
O ×16 at 0.2104 0.6808 0.1646; neighbours 1 C at 1.15 Å
O ×16 at 0.8194 0.8111 0.0418; neighbours 1 C at 1.14 Å
O ×16 at 0.8375 0.2997 0.3323; neighbours 1 C at 1.15 Å
O ×16 at 0.2611 0.4918 0.4602; neighbours 1 C at 1.14 Å
O ×16 at 0.2502 0.0017 0.1481; neighbours 1 C at 1.14 Å
O ×16 at 0.8379 0.8177 0.3974; neighbours 1 C at 1.15 Å
Volume 317.4 Å³ per formula unit, formation energy -0.777 eV/atom

K3FeC6N6
Space group P2_1/c (No. 14), 64 atoms in the conventional cell
Cell: a = 8.225 Å, b = 10.373 Å, c = 13.976 Å, β = 106.97 °
K ×4 at 0.2455 0.5192 0.2400; neighbours 6 N at 2.73–3.03 Å
K ×4 at 0.8731 0.2668 0.5024; neighbours 7 N at 2.83–3.30 Å
K ×4 at 0.6265 0.7122 0.4991; neighbours 7 N at 2.83–3.21 Å
Fe ×4 at 0.7476 0.5171 0.2441; neighbours 6 C at 1.93 Å
C ×4 at 0.7808 0.6846 0.3067; neighbours 1 N at 1.17 Å, 1 Fe at 1.93 Å
C ×4 at 0.6296 0.4622 0.3381; neighbours 1 N at 1.17 Å, 1 Fe at 1.93 Å
C ×4 at 0.9578 0.4668 0.3417; neighbours 1 N at 1.17 Å, 1 Fe at 1.94 Å
C ×4 at 0.7134 0.3475 0.1845; neighbours 1 N at 1.17 Å, 1 Fe at 1.93 Å
C ×4 at 0.8647 0.5779 0.1515; neighbours 1 N at 1.17 Å, 1 Fe at 1.93 Å
C ×4 at 0.5388 0.5737 0.1487; neighbours 1 N at 1.17 Å, 1 Fe at 1.93 Å
N ×4 at 0.8024 0.7825 0.3497; neighbours 1 C at 1.17 Å, 3 K at 2.73–2.96 Å
N ×4 at 0.5563 0.4333 0.3949; neighbours 1 C at 1.17 Å, 4 K at 2.83–3.21 Å
N ×4 at 0.0862 0.4402 0.4008; neighbours 1 C at 1.17 Å, 4 K at 2.85–3.30 Å
N ×4 at 0.6928 0.2450 0.1485; neighbours 1 C at 1.17 Å, 3 K at 2.78–2.85 Å
N ×4 at 0.9396 0.6178 0.0987; neighbours 1 C at 1.17 Å, 3 K at 2.83–3.10 Å
N ×4 at 0.4119 0.6120 0.0943; neighbours 1 C at 1.17 Å, 3 K at 2.84–3.10 Å
Volume 285.1 Å³ per formula unit, formation energy -0.166 eV/atom

KNiFeC6N6
Space group F-43m (No. 216), 60 atoms in the conventional cell
Cell: a = 10.262 Å
K ×4 at 0.0000 0.0000 0.0000
Fe ×4 at 0.2500 0.7500 0.2500; neighbours 6 C at 1.92 Å
Ni ×4 at 0.2500 0.2500 0.2500; neighbours 6 N at 2.05 Å
C ×24 at 0.2500 0.2500 0.5628; neighbours 1 N at 1.16 Å, 1 Fe at 1.92 Å
N ×24 at 0.2500 0.2500 0.4496; neighbours 1 C at 1.16 Å, 1 Ni at 2.05 Å
Volume 270.1 Å³ per formula unit, formation energy 0.151 eV/atom

K5NaFe2C12O24
Space group P4_132 (No. 213), 176 atoms in the conventional cell
Cell: a = 13.424 Å
K ×12 at 0.3750 0.2438 0.5062; neighbours 10 O at 2.67–3.45 Å
K ×8 at 0.8325 0.3325 0.1675; neighbours 6 O at 2.68–2.90 Å
Na ×4 at 0.6250 0.1250 0.3750; neighbours 6 O at 2.37 Å
Fe ×8 at 0.9902 0.4902 0.0098; neighbours 6 O at 2.00–2.02 Å
C ×24 at 0.5567 0.1439 0.1381; neighbours 2 O at 1.22–1.29 Å, 1 C at 1.55 Å
C ×24 at 0.6994 0.5420 0.2325; neighbours 2 O at 1.23–1.28 Å, 1 C at 1.55 Å
O ×24 at 0.7010 0.2016 0.6268; neighbours 1 C at 1.29 Å, 1 Fe at 2.02 Å, 2 K at 2.85–3.03 Å
O ×24 at 0.2537 0.7775 0.5921; neighbours 1 C at 1.28 Å, 1 Fe at 2.00 Å, 1 K at 2.90 Å
O ×24 at 0.2408 0.6897 0.4515; neighbours 1 C at 1.23 Å, 2 K at 2.67 Å
O ×24 at 0.3419 0.4620 0.0664; neighbours 1 C at 1.22 Å, 1 Na at 2.37 Å, 2 K at 2.85–3.45 Å
Volume 604.8 Å³ per formula unit, formation energy -1.587 eV/atom

K3FeC6O15
Space group P2_1/c (No. 14), 100 atoms in the conventional cell
Cell: a = 7.347 Å, b = 21.468 Å, c = 9.568 Å, β = 98.48 °
K ×4 at 0.5995 0.0914 0.8456; neighbours 8 O at 2.59–3.20 Å
K ×4 at 0.0753 0.1109 0.6699; neighbours 8 O at 2.66–3.28 Å
K ×4 at 0.7616 0.0602 0.2308; neighbours 8 O at 2.66–3.54 Å
Fe ×4 at 0.3129 0.1426 0.2807; neighbours 6 O at 1.98–2.07 Å
C ×4 at 0.2661 0.0745 0.0223; neighbours 2 O at 1.23–1.28 Å, 1 C at 1.54 Å
C ×4 at 0.0713 0.0918 0.0516; neighbours 2 O at 1.23–1.28 Å, 1 C at 1.54 Å
C ×4 at 0.3472 0.2694 0.2382; neighbours 2 O at 1.23–1.28 Å, 1 C at 1.56 Å
C ×4 at 0.3948 0.0660 0.5238; neighbours 2 O at 1.23–1.28 Å, 1 C at 1.55 Å
C ×4 at 0.5781 0.0977 0.5020; neighbours 2 O at 1.23–1.28 Å, 1 C at 1.55 Å
C ×4 at 0.2105 0.2620 0.3470; neighbours 2 O at 1.22–1.28 Å, 1 C at 1.56 Å
O ×4 at 0.3961 0.0913 0.1187; neighbours 1 C at 1.28 Å, 1 Fe at 2.07 Å, 2 K at 2.82–3.20 Å
O ×4 at 0.2854 0.0456 0.9141; neighbours 1 C at 1.23 Å, 3 K at 2.66–2.96 Å
O ×4 at 0.3999 0.2179 0.1911; neighbours 1 C at 1.28 Å, 1 Fe at 1.98 Å
O ×4 at 0.5668 0.1296 0.3883; neighbours 1 C at 1.28 Å, 1 Fe at 2.01 Å, 1 K at 2.68 Å
O ×4 at 0.7182 0.0906 0.5881; neighbours 1 C at 1.23 Å, 3 K at 2.66–3.54 Å
O ×4 at 0.1302 0.3077 0.3840; neighbours 1 C at 1.22 Å, 1 K at 2.68 Å
O ×4 at 0.0688 0.1196 0.1697; neighbours 1 C at 1.28 Å, 1 Fe at 2.01 Å, 1 K at 2.73 Å
O ×4 at 0.9345 0.0761 0.9696; neighbours 1 C at 1.23 Å, 3 K at 2.59–3.28 Å
O ×4 at 0.3932 0.3219 0.2051; neighbours 1 C at 1.23 Å, 2 K at 2.64–2.72 Å
O ×4 at 0.2587 0.0804 0.4305; neighbours 1 C at 1.28 Å, 1 Fe at 2.04 Å, 1 K at 2.90 Å
O ×4 at 0.3879 0.0315 0.6259; neighbours 1 C at 1.23 Å, 3 K at 2.72–2.94 Å
O ×4 at 0.1933 0.2056 0.3873; neighbours 1 C at 1.28 Å, 1 Fe at 1.98 Å
O ×4 at 0.7224 0.2775 0.4853; neighbours 1 O at 1.21 Å, 1 K at 3.19 Å
O ×4 at 0.8095 0.2520 0.0798; neighbours 1 O at 1.21 Å
O ×4 at 0.1317 0.9968 0.2573; neighbours 3 K at 2.91–3.02 Å
Volume 373.1 Å³ per formula unit, formation energy -1.273 eV/atom

K2FeC4O4
Space group Fddd (No. 70), 88 atoms in the conventional cell, origin choice 2
Cell: a = 5.574 Å, b = 11.254 Å, c = 22.899 Å
K ×16 at 0.3750 0.3750 0.0530; neighbours 4 O at 2.70–2.81 Å
Fe ×8 at 0.8750 0.8750 0.3750; neighbours 4 C at 1.75 Å
C ×32 at 0.9232 0.6998 0.1708; neighbours 1 O at 1.18 Å, 1 Fe at 1.75 Å
O ×32 at 0.4702 0.5058 0.2019; neighbours 1 C at 1.18 Å, 2 K at 2.70–2.81 Å
Volume 179.6 Å³ per formula unit, formation energy -0.989 eV/atom

K3FeC6O12
Space group P4_132 (No. 213), 176 atoms in the conventional cell
Cell: a = 13.651 Å
K ×8 at 0.6677 0.6677 0.6677; neighbours 6 O at 2.69–2.85 Å
K ×12 at 0.4887 0.8750 0.2613; neighbours 8 O at 2.75–3.27 Å
K ×4 at 0.6250 0.1250 0.3750; neighbours 6 O at 2.59 Å
Fe ×8 at 0.5132 0.5132 0.5132; neighbours 6 O at 2.01 Å
C ×24 at 0.7380 0.7931 0.4596; neighbours 2 O at 1.23–1.28 Å, 1 C at 1.54 Å
C ×24 at 0.6972 0.8788 0.3981; neighbours 2 O at 1.22–1.29 Å, 1 C at 1.54 Å
O ×24 at 0.7474 0.8026 0.5486; neighbours 1 C at 1.23 Å, 2 K at 2.69–2.75 Å
O ×24 at 0.7587 0.7170 0.4093; neighbours 1 C at 1.28 Å, 1 Fe at 2.01 Å, 1 K at 2.85 Å
O ×24 at 0.6645 0.9512 0.4392; neighbours 1 C at 1.22 Å, 2 K at 2.59–2.78 Å
O ×24 at 0.7011 0.8647 0.3045; neighbours 1 C at 1.29 Å, 1 Fe at 2.02 Å, 2 K at 2.96–3.27 Å
Volume 318.0 Å³ per formula unit, formation energy -1.582 eV/atom